Median bond lengths in relaxed crystals (calculated)

| bond | neighbours | average length, median (Å) | average length, middle 80% (Å) | crystals | example |
| --- | --- | --- | --- | --- | --- |
| C(II)–O | 1 | 1.21 | 1.13–1.22 | 9 | CO |
| C(II)–O | 2 | 1.33 | 1.30–1.37 | 12 | Mg6ZnCO8 |

Mixtures of solids and their lowest-energy products at 0 K

CO2 + BeO: no products of lower energy found
Tl2O + HfO2: no products of lower energy found
4 BiI3 + 3 Th → 4 Bi + 3 ThI4   -14.48 ± 0.4 eV
3 GeI4 + 4 Sm → 3 Ge + 4 SmI3   -19.35 ± 0.4 eV
2 HCl + 2 Cu → H2 + 2 CuCl   -0.34 ± 0.3 eV
In2O3 + Tl: no products of lower energy found
3 MoSe2 + 4 Tm → 3 Mo + 2 Tm2Se3   -14.46 ± 0.5 eV
InF3 + Tl: no products of lower energy found

Isostructural RCO3, R = Mg, Ca and Sr, R-3c (No. 167) (±0.7 kcal/mol per atom)

compound  a (Å)  c (Å)   energy of formation (kcal/mol)
MgCO3     4.616  14.887  -268
CaCO3     4.990  16.902  -292
SrCO3     5.179  18.350  -289

Relaxed crystal structure

CO
Space group P2_13 (No. 198), 8 atoms in the conventional cell
Cell: a = 5.558 Å
C ×4; neighbours 1 O at 1.13 Å
O ×4; neighbours 1 C at 1.13 Å
Volume 42.9 Å³ per formula unit, formation energy -28 kcal/mol